Nb2CS2 polymorphs (calculated, ±0.8 kcal/mol)

A) R-3m, 78.0 Å³ per formula unit, energy above the lowest 0.0 kcal/mol
   Nb: 3 C at 2.23 Å, 3 S at 2.48 Å
   C: 6 Nb at 2.23 Å
   S: 3 Nb at 2.48 Å
B) P-3m1, 79.1 Å³ per formula unit, energy above the lowest 0.4 kcal/mol
   Nb: 3 C at 2.23 Å, 3 S at 2.48 Å
   C: 6 Nb at 2.23 Å
   S: 3 Nb at 2.48 Å